Crystal structure (computed, machine-learned potential, ±0.7 kcal/mol per atom)

### ZnTiTaP3O12
Space group R3c (No. 161), 108 atoms in the conventional cell
Cell: a = 8.339 Å, c = 23.803 Å
Ta ×6 at 0.3333 0.6667 0.0166; neighbours 6 O at 1.94–1.98 Å
Ti ×6 at 0.0000 0.0000 0.1517; neighbours 6 O at 1.93–1.95 Å
Zn ×6 at 0.0000 0.0000 0.0044
P ×18 at 0.6749 0.6176 0.0826; neighbours 4 O at 1.51–1.55 Å
O ×18 at 0.9387 0.7893 0.2993; neighbours 1 P at 1.54 Å, 1 Ta at 1.98 Å
O ×18 at 0.8319 0.8013 0.1031; neighbours 1 P at 1.51 Å, 1 Ti at 1.93 Å
O ×18 at 0.5086 0.6361 0.0624; neighbours 1 P at 1.55 Å, 1 Ta at 1.94 Å
O ×18 at 0.1416 0.2122 0.2006; neighbours 1 P at 1.51 Å, 1 Ti at 1.95 Å
Volume 238.9 Å³ per formula unit, formation energy -1059 kcal/mol